# Crystal structures of Ti2Ga (computed, from a machine-learned potential, ±7 meV/atom)

1) F-43m, 60.7 Å³ per formula unit, relative energy 999 meV/atom
   Ti: 4 Ga at 2.70 Å, 4 Ti at 2.70 Å
   Ti: 4 Ti at 2.70 Å, 6 Ga at 3.12 Å
   Ga: 10 Ti at 2.70–3.12 Å

2) P6_3/mmc, 48.4 Å³ per formula unit, relative energy 0 meV/atom
   Ti: 5 Ga at 2.61–2.74 Å, 12 Ti at 2.94–3.78 Å
   Ti: 8 Ti at 2.74–2.94 Å, 6 Ga at 2.94 Å
   Ga: 11 Ti at 2.61–2.94 Å


# TiE2Ga in Fm-3m (No. 225): E = Mn, Fe, Co and Ni (±0.05 eV/atom)

compound,a (Å),volume per formula unit (Å³),formation energy (eV/atom)
TiMn2Ga,5.972,53.2,-0.300
TiFe2Ga,5.835,49.7,-0.340
TiCo2Ga,5.821,49.3,-0.559
TiNi2Ga,5.859,50.3,-0.586


# Crystal structures of Mg6TiGa (±1.2 kcal/mol)

a) Amm2, 163.8 Å³ per formula unit, relative energy 0.0 kcal/mol; a = 4.839 Å, b = 6.236 Å, c = 10.858 Å
   Mg (0.000, 0.753, 0.419): 8 Mg at 3.01–3.15 Å, 2 Ti at 3.05–3.21 Å, 2 Ga at 3.08 Å
   Mg (0.000, 0.500, 0.168): 10 Mg at 3.00–3.15 Å, 2 Ti at 3.12 Å
   Mg (0.500, 0.244, 0.085): 1 Ga at 2.95 Å, 8 Mg at 3.01–3.19 Å, 2 Ti at 3.03 Å
   Mg (0.500, 0.500, 0.331): 10 Mg at 3.00–3.15 Å, 2 Ga at 3.12 Å
   Ti (0.000, 0.000, 0.177): 2 Ga at 2.86 Å, 10 Mg at 3.03–3.21 Å
   Ga (0.500, 0.000, 0.317): 2 Ti at 2.86 Å, 8 Mg at 2.95–3.12 Å

b) Amm2, 162.5 Å³ per formula unit, relative energy 0.6 kcal/mol; a = 4.940 Å, b = 5.984 Å, c = 10.996 Å
   Mg (0.500, 0.250, 0.421): 8 Mg at 2.99–3.08 Å, 2 Ga at 3.09–3.17 Å, 2 Ti at 3.11–3.15 Å
   Mg (0.000, 0.756, 0.081): 8 Mg at 2.92–3.18 Å, 2 Ti at 3.04 Å, 2 Ga at 3.06 Å
   Mg (0.000, 0.000, 0.328): 10 Mg at 2.99–3.18 Å, 2 Ti at 3.00 Å
   Mg (0.000, 0.500, 0.324): 10 Mg at 2.99–3.18 Å, 2 Ga at 3.01 Å
   Ti (0.500, 0.000, 0.174): 2 Ga at 2.99 Å, 10 Mg at 3.00–3.15 Å
   Ga (0.500, 0.500, 0.168): 2 Ti at 2.99 Å, 10 Mg at 3.01–3.17 Å